Crystal structures (calculated, ±0.05 eV/atom)

### Sm2Co7
Space group R-3m (No. 166), 54 atoms in the conventional cell
Cell: a = 5.011 Å, c = 36.265 Å
Sm ×6 at 0.0000 0.0000 0.9482; neighbours 18 Co at 2.89–3.24 Å, 2 Sm at 3.51–3.76 Å
Sm ×6 at 0.0000 0.0000 0.8514; neighbours 12 Co at 2.90–3.12 Å, 4 Sm at 3.18–3.51 Å
Co ×3 at 0.6667 0.3333 0.8333; neighbours 6 Co at 2.55 Å, 6 Sm at 2.97 Å
Co ×6 at 0.0000 0.0000 0.7213; neighbours 9 Co at 2.44–2.89 Å, 3 Sm at 2.89 Å
Co ×6 at 0.6667 0.3333 0.9457; neighbours 9 Co at 2.44–2.89 Å, 3 Sm at 2.89 Å
Co ×9 at 0.5000 0.0000 0.0000; neighbours 8 Co at 2.44–2.51 Å, 4 Sm at 3.13 Å
Co ×18 at 0.9985 0.4993 0.8915; neighbours 7 Co at 2.44–2.55 Å, 5 Sm at 2.90–3.24 Å
Volume 131.4 Å³ per formula unit, formation energy -0.110 eV/atom

### Be15Nb6Cu8
Space group Fm-3m (No. 225), 116 atoms in the conventional cell
Cell: a = 10.796 Å
Be ×32 at 0.3266 0.8266 0.3266; neighbours 6 Be at 2.21–2.34 Å, 3 Cu at 2.34 Å, 3 Nb at 2.66 Å
Be ×24 at 0.0000 0.7500 0.2500; neighbours 4 Be at 2.21 Å, 4 Cu at 2.35 Å, 4 Nb at 2.77 Å
Be ×4 at 0.5000 0.0000 0.0000; neighbours 8 Cu at 2.29 Å
Nb ×24 at 0.8068 0.0000 0.0000; neighbours 8 Be at 2.66–2.77 Å, 4 Cu at 2.73 Å, 4 Nb at 2.95 Å
Cu ×32 at 0.1225 0.6225 0.1225; neighbours 7 Be at 2.29–2.35 Å, 3 Cu at 2.64 Å, 3 Nb at 2.73 Å
Volume 314.6 Å³ per formula unit, formation energy -0.167 eV/atom


Crystal structure (±1.2 kcal/mol per atom)

Ca3PbN
Space group Cm (No. 8), 10 atoms in the conventional cell
Cell: a = 8.704 Å, b = 8.785 Å, c = 6.180 Å, β = 90.16 °
Ca ×2 at 0.9037 0.5000 0.9728; neighbours 1 N at 2.18 Å
Ca ×4 at 0.1883 0.2143 0.4039; neighbours 1 N at 2.18 Å
Pb ×2 at 0.9767 0.5000 0.4750; neighbours 1 N at 2.47 Å
N ×2 at 0.7444 0.5000 0.2447; neighbours 3 Ca at 2.18 Å, 1 Pb at 2.47 Å
Volume 236.2 Å³ per formula unit, formation energy -10 kcal/mol